Crystal structures of FeSO5 (computed, ±7 meV/atom)

a) Pnma, 78.6 Å³ per formula unit, energy above the lowest 10 meV/atom
   Fe: 6 O at 1.67–2.01 Å
   S: 4 O at 1.46–1.48 Å
   O: 1 S at 1.46 Å, 1 Fe at 2.01 Å
   O: 1 S at 1.48 Å, 1 Fe at 1.93 Å
   O: 1 S at 1.47 Å, 1 Fe at 1.97 Å
   O: 2 Fe at 1.67–1.98 Å

b) Cc, 77.7 Å³ per formula unit, energy above the lowest 12 meV/atom
   Fe: 6 O at 1.68–2.02 Å
   S: 4 O at 1.46–1.49 Å
   O: 1 S at 1.46 Å, 1 Fe at 2.01 Å
   O: 1 S at 1.46 Å, 1 Fe at 2.02 Å
   O: 1 S at 1.47 Å, 1 Fe at 1.97 Å
   O: 1 S at 1.49 Å, 1 Fe at 1.93 Å
   O: 2 Fe at 1.68–1.97 Å

c) Cc, 79.7 Å³ per formula unit, energy above the lowest 0 meV/atom
   Fe: 6 O at 1.69–2.05 Å
   S: 4 O at 1.46–1.49 Å
   O: 2 Fe at 1.69–1.91 Å
   O: 1 S at 1.48 Å, 1 Fe at 1.96 Å
   O: 1 S at 1.49 Å, 1 Fe at 1.93 Å
   O: 1 S at 1.46 Å, 1 Fe at 2.02 Å
   O: 1 S at 1.46 Å, 1 Fe at 2.05 Å